## Crystal structures of MgMnV2O6 (computed, machine-learned potential, ±6 kJ/mol)

a) Cm, 135.1 Å³ per formula unit, relative energy 0.0 kJ/mol; a = 10.386 Å, b = 3.828 Å, c = 6.938 Å, β = 101.7 °
   Mg: 5 O at 1.97–2.17 Å
   Mn: 6 O at 2.06–2.40 Å
   V: 5 O at 1.64–2.01 Å
   O: 1 to 3 V at 1.64–2.01 Å, 0 to 2 Mg at 1.97–2.17 Å, 0 to 2 Mn at 2.06–2.40 Å

b) Cm, 124.6 Å³ per formula unit, relative energy 30.2 kJ/mol; a = 9.578 Å, b = 3.800 Å, c = 6.851 Å, β = 91.2 °
   Mg: 5 O at 1.96–2.09 Å
   Mn: 5 O at 2.00–2.19 Å
   V: 6 O at 1.71–2.22 Å
   O: 1 to 3 V at 1.71–2.22 Å, 0 to 2 Mg at 1.96–2.09 Å, 0 to 2 Mn at 2.00–2.19 Å

c) Cm, 108.5 Å³ per formula unit, relative energy 53.2 kJ/mol; a = 9.450 Å, b = 3.905 Å, c = 6.501 Å, β = 115.2 °
   Mg: 6 O at 1.96–2.24 Å
   Mn: 7 O at 2.00–2.62 Å
   V: 6 O at 1.65–2.25 Å
   O: 1 to 3 V at 1.65–2.25 Å, 0 to 2 Mg at 1.96–2.24 Å, 0 to 2 Mn at 2.00–2.62 Å

* * *

## Crystal structures of Li4MnV3P8O28 (±7 kcal/mol)

1) P1, 508.9 Å³ per formula unit, energy above the lowest 0.0 kcal/mol; a = 4.770 Å, b = 6.966 Å, c = 16.211 Å, α = 89.2 °, β = 89.7 °, γ = 70.9 °
   Li: 4 O at 1.94–2.09 Å
   Mn: 6 O at 1.89–2.15 Å
   V: 6 O at 1.94–2.05 Å
   P: 4 O at 1.50–1.61 Å
   O: 1 to 2 P at 1.50–1.61 Å, 0 to 1 V at 1.94–2.05 Å, 0 to 1 Li at 1.94–2.09 Å, 0 to 1 Mn at 1.89–2.15 Å

2) P1, 672.8 Å³ per formula unit, energy above the lowest 907.3 kcal/mol; a = 7.677 Å, b = 9.706 Å, c = 10.306 Å, α = 107.0 °, β = 95.5 °, γ = 110.2 °
   Li: 4 O at 1.80–2.48 Å
   Mn: 3 O at 2.05–2.16 Å
   V: 5 O at 1.83–2.26 Å, 0 to 1 P at 2.47 Å
   P: 3 to 4 O at 1.48–1.81 Å, 0 to 1 V at 2.47 Å
   O: 0 to 1 O at 1.20–1.33 Å, 0 to 2 Li at 1.80–2.48 Å, 0 to 2 P at 1.48–1.81 Å, 0 to 1 Mn at 2.05–2.16 Å, 0 to 2 V at 1.83–2.26 Å

3) P2_1, 508.8 Å³ per formula unit, energy above the lowest 0.1 kcal/mol; a = 4.769 Å, b = 8.107 Å, c = 26.324 Å, β = 90.9 °
   Li: 4 O at 1.94–2.08 Å
   Mn: 6 O at 1.90–2.14 Å
   V: 6 O at 1.94–2.05 Å
   P: 4 O at 1.50–1.61 Å
   O: 1 to 2 P at 1.50–1.61 Å, 0 to 1 Li at 1.94–2.08 Å, 0 to 1 V at 1.94–2.05 Å, 0 to 1 Mn at 1.90–2.14 Å

* * *

## Relaxed crystal structures (±0.03 eV per atom)

### Li3MnVP3O12
Space group P1 (No. 1), 80 atoms in the conventional cell
Cell: a = 8.482 Å, b = 8.491 Å, c = 12.439 Å, α = 105.67 °, β = 106.06 °, γ = 95.82 °
Li: neighbours 4 to 6 O at 2.00–2.48 Å
Mn: neighbours 6 O at 1.88–2.38 Å
V: neighbours 6 O at 1.92–2.13 Å
P: neighbours 4 O at 1.50–1.58 Å
O: neighbours 1 P at 1.50–1.58 Å, 0 to 2 V at 1.92–2.13 Å, 0 to 3 Li at 2.00–2.48 Å, 0 to 2 Mn at 1.88–2.38 Å
Volume 203.4 Å³ per formula unit, formation energy -50.95 eV per formula unit

---

### Li6MnV3P6O24
Space group P-1 (No. 2), 80 atoms in the conventional cell
Cell: a = 8.566 Å, b = 8.675 Å, c = 14.054 Å, α = 75.59 °, β = 74.43 °, γ = 61.19 °
Li ×2 at 0.1068 0.0401 0.1262; neighbours 5 O at 2.03–2.28 Å
Li ×1 at 0.5000 0.0000 0.0000; neighbours 6 O at 2.13–2.25 Å
Li ×2 at 0.2204 0.1344 0.6284; neighbours 5 O at 1.94–2.29 Å
Li ×2 at 0.7670 0.2650 0.2532; neighbours 6 O at 2.02–2.40 Å
Li ×2 at 0.4117 0.4658 0.3633; neighbours 5 O at 2.03–2.45 Å
Li ×2 at 0.2795 0.3627 0.8736; neighbours 4 O at 2.06–2.21 Å
Li ×1 at 0.0000 0.5000 0.5000; neighbours 6 O at 2.07–2.39 Å
Mn ×2 at 0.6778 0.1680 0.4663; neighbours 6 O at 1.86–2.26 Å
V ×2 at 0.5810 0.0554 0.7866; neighbours 6 O at 1.91–2.03 Å
V ×2 at 0.0771 0.5784 0.2879; neighbours 6 O at 1.90–2.03 Å
V ×2 at 0.8193 0.3292 0.0369; neighbours 6 O at 1.90–2.02 Å
P ×2 at 0.1393 0.3339 0.1152; neighbours 4 O at 1.51–1.55 Å
P ×2 at 0.3556 0.1842 0.3905; neighbours 4 O at 1.51–1.57 Å
P ×2 at 0.1718 0.0724 0.8737; neighbours 4 O at 1.52–1.54 Å
P ×2 at 0.9242 0.0992 0.6351; neighbours 4 O at 1.50–1.55 Å
P ×2 at 0.3329 0.4092 0.6300; neighbours 4 O at 1.52–1.55 Å
P ×2 at 0.4216 0.6200 0.1342; neighbours 4 O at 1.51–1.55 Å
O ×2 at 0.2878 0.1427 0.1105; neighbours 1 P at 1.53 Å, 1 V at 2.02 Å, 2 Li at 2.07–2.13 Å
O ×2 at 0.3668 0.0959 0.3071; neighbours 1 P at 1.51 Å, 1 V at 1.91 Å
O ×2 at 0.3202 0.0855 0.4923; neighbours 1 P at 1.51 Å, 1 Li at 1.94 Å, 1 Mn at 2.12 Å
O ×2 at 0.1720 0.4395 0.0137; neighbours 1 P at 1.53 Å, 1 V at 1.99 Å, 1 Li at 2.06 Å
O ×2 at 0.1304 0.4198 0.1986; neighbours 1 P at 1.51 Å, 1 V at 1.90 Å
O ×2 at 0.8303 0.1047 0.1262; neighbours 1 P at 1.54 Å, 1 V at 2.01 Å, 2 Li at 2.16–2.32 Å
O ×2 at 0.1011 0.1914 0.7798; neighbours 1 P at 1.52 Å, 1 V at 2.03 Å, 1 Li at 2.16 Å
O ×2 at 0.5401 0.1940 0.3693; neighbours 1 P at 1.57 Å, 1 Mn at 1.94 Å, 2 Li at 2.06–2.40 Å
O ×2 at 0.0560 0.1574 0.9671; neighbours 1 P at 1.53 Å, 1 V at 2.01 Å, 1 Li at 2.28 Å
O ×2 at 0.8844 0.0572 0.3642; neighbours 1 P at 1.55 Å, 1 Mn at 1.95 Å, 2 Li at 2.10–2.21 Å
O ×2 at 0.2109 0.3791 0.3890; neighbours 1 P at 1.54 Å, 1 V at 2.02 Å, 2 Li at 2.07–2.11 Å
O ×2 at 0.3639 0.0412 0.8748; neighbours 1 P at 1.54 Å, 1 V at 1.98 Å, 1 Li at 2.23 Å
O ×2 at 0.1472 0.4275 0.6236; neighbours 1 P at 1.55 Å, 1 V at 2.01 Å, 2 Li at 2.21–2.29 Å
O ×2 at 0.8310 0.1144 0.5542; neighbours 1 P at 1.50 Å, 1 Mn at 1.86 Å
O ×2 at 0.3328 0.6355 0.0506; neighbours 1 P at 1.51 Å, 1 V at 1.90 Å
O ×2 at 0.4601 0.3357 0.5349; neighbours 1 P at 1.53 Å, 1 Mn at 1.91 Å, 1 Li at 2.45 Å
O ×2 at 0.8171 0.0673 0.7379; neighbours 1 P at 1.53 Å, 1 V at 2.00 Å, 1 Li at 2.03 Å
O ×2 at 0.6107 0.4641 0.1376; neighbours 1 P at 1.53 Å, 1 V at 2.00 Å, 2 Li at 2.08–2.23 Å
O ×2 at 0.4000 0.2832 0.7232; neighbours 1 P at 1.53 Å, 1 V at 2.00 Å, 1 Li at 2.21 Å
O ×2 at 0.3098 0.5927 0.2360; neighbours 1 P at 1.53 Å, 1 V at 1.98 Å, 1 Li at 2.03 Å
O ×2 at 0.9580 0.3214 0.1354; neighbours 1 P at 1.55 Å, 1 V at 2.02 Å, 2 Li at 2.14–2.16 Å
O ×2 at 0.5536 0.2086 0.8839; neighbours 1 P at 1.55 Å, 1 V at 2.03 Å, 2 Li at 2.09–2.25 Å
O ×2 at 0.6746 0.4145 0.3635; neighbours 1 P at 1.52 Å, 2 Li at 2.02–2.08 Å, 1 Mn at 2.26 Å
O ×2 at 0.0502 0.7310 0.3824; neighbours 1 P at 1.54 Å, 1 V at 2.00 Å, 2 Li at 2.06–2.39 Å
Volume 436.3 Å³ per formula unit, formation energy -102.88 eV per formula unit

* * *

## Relaxed crystal structure (±3 kJ/mol per atom)

Li2MnVP3O12
Space group P1 (No. 1), 38 atoms in the conventional cell
Cell: a = 8.191 Å, b = 8.233 Å, c = 8.575 Å, α = 63.01 °, β = 89.38 °, γ = 61.30 °
Li ×1 at 0.4123 0.8507 0.3632; neighbours 3 O at 1.85–1.94 Å
Li ×1 at 0.2630 0.8196 0.8802; neighbours 4 O at 1.94–2.11 Å
Li ×1 at 0.6654 0.0668 0.8614; neighbours 4 O at 1.94–2.05 Å
Li ×1 at 0.9267 0.3928 0.8638; neighbours 4 O at 1.95–2.03 Å
Mn ×1 at 0.3485 0.3009 0.0573; neighbours 6 O at 1.89–2.20 Å
Mn ×1 at 0.6558 0.6951 0.9515; neighbours 6 O at 1.88–2.19 Å
V ×1 at 0.8600 0.2823 0.5618; neighbours 6 O at 1.75–2.01 Å
V ×1 at 0.1385 0.7086 0.4296; neighbours 6 O at 1.82–2.04 Å
P ×1 at 0.7571 0.7781 0.2516; neighbours 4 O at 1.51–1.55 Å
P ×1 at 0.0443 0.2037 0.2451; neighbours 4 O at 1.50–1.58 Å
P ×1 at 0.4694 0.4934 0.2549; neighbours 4 O at 1.51–1.55 Å
P ×1 at 0.5352 0.4992 0.7494; neighbours 4 O at 1.52–1.55 Å
P ×1 at 0.9671 0.7867 0.7562; neighbours 4 O at 1.52–1.55 Å
P ×1 at 0.2476 0.2191 0.7525; neighbours 4 O at 1.51–1.56 Å
O ×1 at 0.7761 0.7617 0.0780; neighbours 1 P at 1.55 Å, 1 Mn at 1.88 Å, 1 Li at 2.05 Å
O ×1 at 0.9009 0.8400 0.2716; neighbours 1 P at 1.53 Å, 1 V at 1.87 Å
O ×1 at 0.5530 0.9502 0.2247; neighbours 1 P at 1.51 Å, 1 Li at 1.85 Å, 1 Mn at 2.20 Å
O ×1 at 0.1941 0.2652 0.2260; neighbours 1 P at 1.52 Å, 1 Mn at 1.93 Å
O ×1 at 0.8631 0.3583 0.0920; neighbours 1 P at 1.50 Å, 1 Li at 1.95 Å, 1 Mn at 2.12 Å
O ×1 at 0.4812 0.6790 0.1012; neighbours 1 P at 1.55 Å, 1 Mn at 1.92 Å, 1 Li at 2.05 Å
O ×1 at 0.8118 0.5643 0.4184; neighbours 1 P at 1.52 Å, 1 V at 1.90 Å
O ×1 at 0.1400 0.9759 0.2801; neighbours 1 P at 1.52 Å, 1 Li at 1.92 Å, 1 V at 1.99 Å
O ×1 at 0.9907 0.1915 0.4264; neighbours 1 P at 1.58 Å, 1 V at 1.75 Å
O ×1 at 0.4863 0.3360 0.2017; neighbours 1 P at 1.51 Å, 1 Mn at 1.89 Å
O ×1 at 0.2704 0.6125 0.2846; neighbours 1 P at 1.54 Å, 1 V at 1.84 Å
O ×1 at 0.6212 0.3738 0.4306; neighbours 1 P at 1.52 Å, 1 V at 1.88 Å
O ×1 at 0.3906 0.6306 0.5661; neighbours 1 P at 1.52 Å, 1 Li at 1.94 Å, 1 V at 2.04 Å
O ×1 at 0.7418 0.3830 0.7301; neighbours 1 P at 1.55 Å, 1 Li at 1.96 Å, 1 V at 2.00 Å
O ×1 at 0.5127 0.6577 0.8079; neighbours 1 P at 1.53 Å, 1 Mn at 1.93 Å, 1 Li at 2.11 Å
O ×1 at 0.0151 0.8007 0.5769; neighbours 1 P at 1.55 Å, 1 V at 1.82 Å
O ×1 at 0.8609 0.0149 0.7271; neighbours 1 P at 1.54 Å, 1 Li at 1.96 Å, 1 V at 2.00 Å
O ×1 at 0.1840 0.4284 0.5783; neighbours 1 P at 1.51 Å, 1 V at 1.90 Å
O ×1 at 0.5102 0.3191 0.8892; neighbours 1 P at 1.53 Å, 1 Mn at 1.95 Å, 1 Li at 1.97 Å
O ×1 at 0.1559 0.6481 0.9011; neighbours 1 P at 1.52 Å, 1 Li at 1.94 Å, 1 Mn at 2.17 Å
O ×1 at 0.8338 0.6989 0.7957; neighbours 1 P at 1.54 Å, 1 Mn at 1.97 Å, 1 Li at 2.03 Å
O ×1 at 0.4545 0.0444 0.7934; neighbours 1 P at 1.51 Å, 1 Li at 1.94 Å, 1 Mn at 2.19 Å
O ×1 at 0.1107 0.1424 0.7389; neighbours 1 P at 1.55 Å, 1 Li at 2.00 Å, 1 V at 2.01 Å
O ×1 at 0.2064 0.2666 0.9101; neighbours 1 P at 1.56 Å, 1 Mn at 1.92 Å, 1 Li at 1.96 Å
Volume 217.9 Å³ per formula unit, formation energy -4561 kJ/mol

* * *

## Crystal structures of VMn (±7 meV/atom)

A) Pm-3m, 24.0 Å³ per formula unit, relative energy 0 meV/atom; a = 2.886 Å
   Mn (0.000, 0.000, 0.000): 8 V at 2.50 Å, 6 Mn at 2.89 Å
   V (0.500, 0.500, 0.500): 8 Mn at 2.50 Å, 6 V at 2.89 Å

B) Cmmm, 24.2 Å³ per formula unit, relative energy 126 meV/atom; a = 2.887 Å, b = 4.170 Å, c = 4.026 Å
   Mn (0.000, 0.000, 0.500): 8 V at 2.48–2.90 Å, 6 Mn at 2.54–2.89 Å
   V (0.500, 0.000, 0.000): 8 Mn at 2.48–2.90 Å, 6 V at 2.54–2.89 Å

* * *

## Crystal structures of LiMnVO4 (±5 kJ/mol)

A) Imma, 69.0 Å³ per formula unit, relative energy 69.5 kJ/mol; a = 5.706 Å, b = 5.797 Å, c = 8.346 Å
   Li (0.000, 0.250, 0.879): 4 O at 1.94–1.98 Å
   Mn (0.750, 0.750, 0.750): 6 O at 1.92 Å
   V (0.000, 0.500, 0.500): 6 O at 1.96–2.03 Å
   O (0.770, 0.750, 0.520): 1 Mn at 1.92 Å, 1 Li at 1.94 Å, 2 V at 1.96 Å
   O (0.000, 0.529, 0.743): 2 Mn at 1.92 Å, 1 Li at 1.98 Å, 1 V at 2.03 Å

B) Imma, 73.4 Å³ per formula unit, relative energy 10.8 kJ/mol; a = 5.883 Å, b = 6.065 Å, c = 8.229 Å
   Li (0.250, 0.250, 0.250): 6 O at 2.04–2.20 Å
   Mn (0.000, 0.000, 0.000): 6 O at 2.13–2.15 Å
   V (0.000, 0.250, 0.620): 4 O at 1.71–1.76 Å
   O (0.245, 0.250, 0.498): 1 V at 1.76 Å, 1 Li at 2.04 Å, 2 Mn at 2.13 Å
   O (0.000, 0.520, 0.261): 1 V at 1.71 Å, 1 Mn at 2.15 Å, 2 Li at 2.20 Å

C) Cmcm, 78.7 Å³ per formula unit, relative energy 0.0 kJ/mol; a = 5.737 Å, b = 8.700 Å, c = 6.304 Å
   Li (0.000, 0.839, 0.750): 4 O at 1.94–2.08 Å
   Mn (0.000, 0.500, 0.500): 6 O at 2.15–2.18 Å
   V (0.000, 0.144, 0.750): 4 O at 1.69–1.75 Å
   O (0.761, 0.981, 0.250): 1 V at 1.75 Å, 1 Li at 2.08 Å, 2 Mn at 2.18 Å
   O (0.000, 0.254, 0.530): 1 V at 1.69 Å, 1 Li at 1.94 Å, 1 Mn at 2.15 Å